## Ho5T2Sb (I4/mcm), T = Ni, Pd and Pt (computed, ±0.05 eV per atom)

{"compound": "Ho5Ni2Sb", "a (Å)": "7.610", "c (Å)": "12.914", "volume per formula unit (Å³)": "186.9", "shortest distance from T (Å)": "2.82", "formation energy (eV per formula unit)": "-4.85"}
{"compound": "Ho5Pd2Sb", "a (Å)": "7.705", "c (Å)": "13.160", "volume per formula unit (Å³)": "195.3", "shortest distance from T (Å)": "2.94", "formation energy (eV per formula unit)": "-6.78"}
{"compound": "Ho5Pt2Sb", "a (Å)": "7.734", "c (Å)": "13.095", "volume per formula unit (Å³)": "195.8", "shortest distance from T (Å)": "2.89", "formation energy (eV per formula unit)": "-8.46"}

## Ho5R3 (P6_3/mcm), R = Si, Ge, Sn and Pb (±5 kJ/mol per atom)

compound	a (Å)	c (Å)	volume per formula unit (Å³)	R–Ho distance (Å)	formation energy from the elements (kJ/mol)
Ho5Si3	8.333	6.241	187.7	2.87	-590
Ho5Ge3	8.382	6.286	191.2	2.89	-698
Ho5Sn3	8.836	6.421	217.1	3.05	-659
Ho5Pb3	8.892	6.470	221.5	3.06	-560

## HoJSn (P6_3mc), J = Cu, Ag and Au (±0.05 eV/atom)

- HoCuSn: a 4.471 Å, c 7.188 Å, volume per formula unit 62.2 Å³, J–Sn distance 2.66 Å, energy of formation -0.733 eV/atom
- HoAgSn: a 4.645 Å, c 7.294 Å, volume per formula unit 68.1 Å³, J–Sn distance 2.76 Å, energy of formation -0.690 eV/atom
- HoAuSn: a 4.604 Å, c 7.307 Å, volume per formula unit 67.1 Å³, J–Sn distance 2.75 Å, energy of formation -0.917 eV/atom